Relaxed crystal structures (computed, machine-learned potential, ±1.5 kcal/mol per atom)

### NdNi4Cd
Space group F-43m (No. 216), 24 atoms in the conventional cell
Cell: a = 7.069 Å
Nd ×4 at 0.7500 0.2500 0.2500; neighbours 12 Ni at 2.93 Å, 4 Cd at 3.06 Å, 12 Nd at 5.00 Å
Cd ×4 at 0.0000 0.5000 0.0000; neighbours 12 Ni at 2.93 Å, 4 Nd at 3.06 Å
Ni ×16 at 0.8738 0.8738 0.1262; neighbours 6 Ni at 2.47–2.52 Å, 3 Cd at 2.93 Å, 3 Nd at 2.93 Å
Volume 88.3 Å³ per formula unit, formation energy -46 kcal/mol
Same arrangement of atoms: CePuCo4, CeUFe4, MgCeNi4

### FeBO3
Space group P6_3/m (No. 176), 10 atoms in the conventional cell
Cell: a = 4.734 Å, c = 5.321 Å
Fe ×2 at 0.0000 0.0000 0.5000; neighbours 6 O at 2.01 Å, 2 Fe at 2.66 Å
B ×2 at 0.3333 0.6667 0.7500; neighbours 3 O at 1.38 Å
O ×6 at 0.0796 0.3498 0.7500; neighbours 1 B at 1.38 Å, 2 Fe at 2.01 Å
Volume 51.6 Å³ per formula unit, formation energy -242 kcal/mol

### Ba3Cr3N5
Space group P-1 (No. 2), 22 atoms in the conventional cell
Cell: a = 5.877 Å, b = 7.869 Å, c = 8.806 Å, α = 103.21 °, β = 105.06 °, γ = 102.91 °
Ba ×2 at 0.7574 0.4277 0.6131; neighbours 6 N at 2.79–3.09 Å
Ba ×2 at 0.6643 0.8639 0.8854; neighbours 8 N at 2.76–3.64 Å
Ba ×2 at 0.6992 0.7177 0.2292; neighbours 6 N at 2.74–3.39 Å
Cr ×2 at 0.8987 0.3363 0.9838; neighbours 4 N at 1.78–1.88 Å, 1 Cr at 2.50 Å
Cr ×2 at 0.6909 0.9909 0.5875; neighbours 4 N at 1.85–1.97 Å, 1 Cr at 2.42 Å
Cr ×2 at 0.0868 0.8396 0.6685; neighbours 3 N at 1.81–1.86 Å
N ×2 at 0.8281 0.1676 0.7919; neighbours 2 Cr at 1.78–1.85 Å, 5 Ba at 2.76–3.64 Å
N ×2 at 0.7521 0.7615 0.5560; neighbours 2 Cr at 1.84–1.89 Å, 4 Ba at 2.74–3.04 Å
N ×2 at 0.7703 0.5269 0.9465; neighbours 2 Cr at 1.86–1.88 Å, 4 Ba at 2.78–2.99 Å
N ×2 at 0.3547 0.9225 0.6015; neighbours 3 Cr at 1.86–1.97 Å, 3 Ba at 2.79–3.01 Å
N ×2 at 0.1543 0.7803 0.8592; neighbours 2 Cr at 1.81–1.88 Å, 4 Ba at 2.86–3.15 Å
Volume 182.6 Å³ per formula unit, formation energy -160 kcal/mol

### NdPtIn
Space group P-62m (No. 189), 9 atoms in the conventional cell
Cell: a = 7.603 Å, c = 3.979 Å
Nd ×3 at 0.0000 0.5891 0.0000; neighbours 5 Pt at 3.04–3.12 Å, 6 In at 3.24–3.38 Å, 6 Nd at 3.98 Å
In ×3 at 0.0000 0.2526 0.5000; neighbours 4 Pt at 2.77–2.89 Å, 6 Nd at 3.24–3.38 Å, 2 In at 3.33 Å
Pt ×1 at 0.0000 0.0000 0.0000; neighbours 6 In at 2.77 Å, 3 Nd at 3.12 Å
Pt ×2 at 0.6667 0.3333 0.5000; neighbours 3 In at 2.89 Å, 6 Nd at 3.04 Å
Volume 66.4 Å³ per formula unit, formation energy -73 kcal/mol
Same arrangement of atoms: MgYPd, MgCePd, UIrSn, HfMnGe

### LiAc2Ga
Space group Fm-3m (No. 225), 16 atoms in the conventional cell
Cell: a = 7.842 Å
Li ×4 at 0.0000 0.0000 0.5000; neighbours 8 Ac at 3.40 Å
Ac ×8 at 0.2500 0.2500 0.7500; neighbours 4 Ga at 3.40 Å, 4 Li at 3.40 Å, 6 Ac at 3.92 Å
Ga ×4 at 0.5000 0.0000 0.5000; neighbours 8 Ac at 3.40 Å
Volume 120.6 Å³ per formula unit, formation energy -23 kcal/mol
Same arrangement of atoms: Ce2CdHg, Ca2PdHg, LiEr2Ir, MgSm2Ir

### NiPr2MnO6
Space group P2_1/c (No. 14), 20 atoms in the conventional cell
Cell: a = 5.391 Å, b = 5.477 Å, c = 9.352 Å, β = 125.20 °
Pr ×4 at 0.7414 0.4536 0.7504; neighbours 12 O at 2.35–3.32 Å
Mn ×2 at 0.5000 0.0000 0.5000; neighbours 6 O at 1.90 Å
Ni ×2 at 0.0000 0.0000 0.0000; neighbours 6 O at 2.02–2.04 Å
O ×4 at 0.8202 0.0175 0.7418; neighbours 1 Mn at 1.90 Å, 1 Ni at 2.02 Å, 4 Pr at 2.35–3.12 Å
O ×4 at 0.3441 0.7166 0.5421; neighbours 1 Mn at 1.91 Å, 1 Ni at 2.04 Å, 4 Pr at 2.38–3.32 Å
O ×4 at 0.2576 0.1998 0.5410; neighbours 1 Mn at 1.91 Å, 1 Ni at 2.04 Å, 4 Pr at 2.37–3.32 Å
Volume 112.8 Å³ per formula unit, formation energy -650 kcal/mol

### Li5Co2Fe5O12
Space group C2 (No. 5), 48 atoms in the conventional cell
Cell: a = 5.106 Å, b = 8.775 Å, c = 9.681 Å, β = 99.99 °
Li ×4 at 0.7512 0.5852 0.7593; neighbours 6 O at 2.03–2.19 Å
Li ×4 at 0.7380 0.4166 0.2393; neighbours 6 O at 2.00–2.27 Å
Li ×2 at 0.0000 0.0808 0.0000; neighbours 6 O at 2.07–2.13 Å
Fe ×2 at 0.0000 0.9176 0.5000; neighbours 6 O at 1.99–2.06 Å
Fe ×4 at 0.2418 0.2445 0.2366; neighbours 6 O at 1.93–2.19 Å
Fe ×2 at 0.0000 0.5789 0.5000; neighbours 6 O at 2.01 Å
Fe ×2 at 0.0000 0.4252 0.0000; neighbours 6 O at 2.01–2.06 Å
Co ×2 at 0.0000 0.7519 0.0000; neighbours 6 O at 2.06–2.15 Å
Co ×2 at 0.0000 0.2493 0.5000; neighbours 6 O at 2.05–2.17 Å
O ×4 at 0.3564 0.4110 0.1249; neighbours 2 Fe at 1.97–2.01 Å, 3 Li at 2.03–2.13 Å, 1 Co at 2.06 Å
O ×4 at 0.8989 0.7488 0.6224; neighbours 3 Fe at 2.02–2.09 Å, 1 Co at 2.17 Å, 2 Li at 2.18 Å
O ×4 at 0.8734 0.5852 0.1241; neighbours 2 Fe at 1.96–2.03 Å, 3 Li at 2.04–2.07 Å, 1 Co at 2.07 Å
O ×4 at 0.8609 0.4161 0.6169; neighbours 3 Fe at 1.99–2.19 Å, 1 Co at 2.05 Å, 2 Li at 2.16–2.27 Å
O ×4 at 0.8883 0.2580 0.1274; neighbours 2 Fe at 1.93–2.06 Å, 3 Li at 2.00–2.12 Å, 1 Co at 2.15 Å
O ×4 at 0.3638 0.5830 0.6202; neighbours 3 Fe at 2.01–2.12 Å, 1 Co at 2.06 Å, 2 Li at 2.12–2.19 Å
Volume 213.6 Å³ per formula unit, formation energy -1014 kcal/mol

### Ti9O13
Space group Cm (No. 8), 44 atoms in the conventional cell
Cell: a = 9.721 Å, b = 2.900 Å, c = 17.291 Å, β = 98.53 °
Ti ×2 at 0.0226 0.5000 0.5059; neighbours 6 O at 2.08–2.22 Å, 4 Ti at 2.67–2.90 Å
Ti ×2 at 0.1522 0.5000 0.0388; neighbours 6 O at 1.99–2.14 Å, 4 Ti at 2.77–2.90 Å
Ti ×2 at 0.3361 0.0000 0.9636; neighbours 6 O at 1.99–2.14 Å, 4 Ti at 2.77–2.90 Å
Ti ×2 at 0.2571 0.5000 0.4138; neighbours 6 O at 1.88–2.13 Å, 3 Ti at 2.89 Å
Ti ×2 at 0.2389 0.0000 0.5732; neighbours 6 O at 2.02–2.17 Å, 4 Ti at 2.67–2.90 Å
Ti ×2 at 0.4299 0.5000 0.1309; neighbours 6 O at 1.81–2.43 Å, 2 Ti at 2.90 Å
Ti ×2 at 0.0578 0.0000 0.8741; neighbours 6 O at 1.83–2.35 Å, 2 Ti at 2.90 Å
Ti ×2 at 0.4896 0.5000 0.3270; neighbours 6 O at 1.78–2.42 Å, 3 Ti at 2.89 Å
Ti ×2 at 0.0172 0.0000 0.6758; neighbours 6 O at 1.76–2.72 Å, 2 Ti at 2.90 Å
O ×2 at 0.4947 0.5000 0.0002; neighbours 6 Ti at 2.14–2.43 Å
O ×2 at 0.3938 0.5000 0.2309; neighbours 2 Ti at 1.78–1.81 Å
O ×2 at 0.0983 0.0000 0.7738; neighbours 2 Ti at 1.76–1.83 Å
O ×2 at 0.2962 0.0000 0.0821; neighbours 5 Ti at 2.04–2.14 Å
O ×2 at 0.1930 0.5000 0.9207; neighbours 5 Ti at 2.04–2.14 Å
O ×2 at 0.0626 0.5000 0.1350; neighbours 3 Ti at 1.93–1.99 Å
O ×2 at 0.4251 0.0000 0.8670; neighbours 3 Ti at 1.93–1.99 Å
O ×2 at 0.1273 0.5000 0.3219; neighbours 3 Ti at 1.88–1.98 Å
O ×2 at 0.3846 0.0000 0.6700; neighbours 3 Ti at 1.93–2.02 Å
O ×2 at 0.3950 0.0000 0.3885; neighbours 5 Ti at 2.07–2.22 Å
O ×2 at 0.1222 0.5000 0.6245; neighbours 5 Ti at 2.05–2.13 Å
O ×2 at 0.1323 0.0000 0.4540; neighbours 6 Ti at 2.08–2.42 Å
O ×2 at 0.3737 0.5000 0.5285; neighbours 6 Ti at 2.13–2.72 Å
Volume 241.0 Å³ per formula unit, formation energy -1483 kcal/mol

---

Relaxed crystal structures (±5 kJ/mol per atom)

TiV5P6O24
Space group P1 (No. 1), 36 atoms in the conventional cell
Cell: a = 8.349 Å, b = 8.369 Å, c = 8.428 Å, α = 60.90 °, β = 61.01 °, γ = 61.19 °
Ti ×1; neighbours 6 O at 1.86–2.02 Å
V ×1; neighbours 6 O at 2.14–2.18 Å, 1 V at 2.87 Å
V ×1; neighbours 6 O at 1.92–2.08 Å
V ×1; neighbours 6 O at 2.04–2.10 Å, 1 V at 2.87 Å
V ×1; neighbours 6 O at 1.91–2.03 Å, 1 V at 2.87 Å
V ×1; neighbours 6 O at 1.91–2.07 Å, 1 V at 2.87 Å
P ×1; neighbours 4 O at 1.50–1.55 Å
P ×1; neighbours 4 O at 1.50–1.56 Å
P ×1; neighbours 4 O at 1.49–1.56 Å
P ×1; neighbours 4 O at 1.50–1.57 Å
P ×1; neighbours 4 O at 1.50–1.56 Å
P ×1; neighbours 4 O at 1.49–1.56 Å
O ×1; neighbours 1 P at 1.50 Å, 1 V at 1.91 Å
O ×1; neighbours 1 P at 1.49 Å, 1 V at 1.96 Å
O ×1; neighbours 1 P at 1.50 Å, 1 V at 1.93 Å
O ×1; neighbours 1 P at 1.53 Å, 2 V at 2.00–2.18 Å
O ×1; neighbours 1 P at 1.53 Å, 1 Ti at 1.86 Å
O ×1; neighbours 1 P at 1.55 Å, 2 V at 2.07 Å
O ×1; neighbours 1 P at 1.53 Å, 2 V at 2.03–2.14 Å
O ×1; neighbours 1 P at 1.56 Å, 2 V at 2.05–2.08 Å
O ×1; neighbours 1 P at 1.50 Å, 1 V at 1.91 Å
O ×1; neighbours 1 P at 1.56 Å, 2 V at 2.03–2.10 Å
O ×1; neighbours 1 P at 1.56 Å, 1 Ti at 2.00 Å, 1 V at 2.16 Å
O ×1; neighbours 1 P at 1.50 Å, 1 V at 1.91 Å
O ×1; neighbours 1 P at 1.53 Å, 1 Ti at 1.86 Å
O ×1; neighbours 1 P at 1.53 Å, 2 V at 2.02–2.15 Å
O ×1; neighbours 1 P at 1.57 Å, 2 V at 2.00–2.09 Å
O ×1; neighbours 1 P at 1.54 Å, 1 Ti at 1.86 Å
O ×1; neighbours 1 P at 1.56 Å, 2 V at 2.04–2.07 Å
O ×1; neighbours 1 P at 1.55 Å, 1 Ti at 2.02 Å, 1 V at 2.15 Å
O ×1; neighbours 1 P at 1.56 Å, 2 V at 2.03–2.08 Å
O ×1; neighbours 1 P at 1.49 Å, 1 V at 1.95 Å
O ×1; neighbours 1 P at 1.56 Å, 1 Ti at 2.01 Å, 1 V at 2.17 Å
O ×1; neighbours 1 P at 1.51 Å, 1 V at 1.92 Å
O ×1; neighbours 1 P at 1.50 Å, 1 V at 1.96 Å
O ×1; neighbours 1 P at 1.51 Å, 1 V at 1.92 Å
Volume 426.1 Å³ per formula unit, formation energy -9075 kJ/mol

---

Si3N4
Space group P6_3/m (No. 176), 42 atoms in the conventional cell
Cell: a = 8.196 Å, c = 8.254 Å
Si ×12; neighbours 4 N at 1.71–1.78 Å, 1 Si at 2.43 Å
Si ×6; neighbours 4 N at 1.70–1.75 Å
N ×6; neighbours 3 Si at 1.70–1.78 Å
N ×6; neighbours 3 Si at 1.70 Å
N ×12; neighbours 3 Si at 1.72–1.77 Å
Volume 80.0 Å³ per formula unit, formation energy -659 kJ/mol

---

HgOF
Space group P2_12_12_1 (No. 19), 12 atoms in the conventional cell
Cell: a = 4.282 Å, b = 5.211 Å, c = 7.337 Å
Hg ×4; neighbours 3 F at 2.06–2.48 Å, 3 O at 2.07–2.17 Å
O ×4; neighbours 3 Hg at 2.07–2.17 Å
F ×4; neighbours 3 Hg at 2.06–2.48 Å
Volume 40.9 Å³ per formula unit, formation energy -160 kJ/mol

---

BaCoSm2O5
Space group Immm (No. 71), 18 atoms in the conventional cell
Cell: a = 3.775 Å, b = 5.848 Å, c = 11.621 Å
Ba ×2; neighbours 10 O at 2.92–2.96 Å
Sm ×4; neighbours 7 O at 2.30–2.45 Å
Co ×2; neighbours 6 O at 1.89–2.23 Å
O ×8; neighbours 1 Co at 2.23 Å, 3 Sm at 2.30–2.45 Å, 2 Ba at 2.96 Å
O ×2; neighbours 2 Co at 1.89 Å, 2 Sm at 2.36 Å, 2 Ba at 2.92 Å
Volume 128.3 Å³ per formula unit, formation energy -2649 kJ/mol

---

BaYTi4O7
Space group Cmc2_1 (No. 36), 52 atoms in the conventional cell
Cell: a = 6.100 Å, b = 11.241 Å, c = 10.574 Å
Ba ×4; neighbours 11 O at 2.76–3.64 Å
Y ×4; neighbours 6 O at 2.23–2.32 Å
Ti ×4; neighbours 4 O at 1.94–2.00 Å, 1 Ti at 2.62 Å
Ti ×8; neighbours 4 O at 1.96–2.09 Å, 2 Ti at 2.67–2.71 Å
Ti ×4; neighbours 4 O at 1.94–2.06 Å, 3 Ti at 2.62–2.67 Å
O ×4; neighbours 2 Ti at 1.97 Å, 1 Y at 2.32 Å, 2 Ba at 3.05 Å
O ×8; neighbours 2 Ti at 1.94–1.96 Å, 1 Y at 2.23 Å, 2 Ba at 2.78–3.64 Å
O ×4; neighbours 4 Ti at 2.00–2.06 Å
O ×4; neighbours 2 Ti at 2.09 Å, 1 Y at 2.25 Å, 1 Ba at 2.76 Å
O ×8; neighbours 2 Ti at 1.94–2.04 Å, 1 Y at 2.27 Å, 2 Ba at 3.00–3.31 Å
Volume 181.3 Å³ per formula unit, formation energy -3689 kJ/mol

---

Na4MgCuAs2O8
Space group P1 (No. 1), 16 atoms in the conventional cell
Cell: a = 5.303 Å, b = 5.419 Å, c = 8.838 Å, α = 78.79 °, β = 73.63 °, γ = 61.65 °
Na ×1; neighbours 5 O at 2.27–3.03 Å
Na ×1; neighbours 4 O at 2.25–2.71 Å
Na ×1; neighbours 5 O at 2.30–2.56 Å
Na ×1; neighbours 6 O at 2.29–3.00 Å
Mg ×1; neighbours 5 O at 1.96–2.12 Å
Cu ×1; neighbours 2 O at 1.81–1.87 Å
As ×1; neighbours 4 O at 1.67–1.72 Å
As ×1; neighbours 4 O at 1.73–1.97 Å
O ×1; neighbours 1 As at 1.73 Å, 1 Mg at 2.06 Å, 3 Na at 2.29–3.03 Å
O ×1; neighbours 1 Cu at 1.81 Å, 1 As at 1.97 Å, 1 Mg at 2.12 Å, 1 Na at 2.32 Å
O ×1; neighbours 1 As at 1.67 Å, 2 Na at 2.27–2.33 Å
O ×1; neighbours 1 As at 1.72 Å, 1 Cu at 1.87 Å, 3 Na at 2.30–2.60 Å
O ×1; neighbours 1 As at 1.75 Å, 1 Mg at 2.05 Å, 2 Na at 2.34–2.71 Å
O ×1; neighbours 1 As at 1.79 Å, 1 Mg at 1.96 Å, 3 Na at 2.39–2.56 Å
O ×1; neighbours 1 As at 1.68 Å, 3 Na at 2.25–2.37 Å
O ×1; neighbours 1 As at 1.69 Å, 1 Mg at 2.07 Å, 3 Na at 2.30–3.00 Å
Volume 213.9 Å³ per formula unit, formation energy -2736 kJ/mol